Ternary sulfides from La2S3 and sulfides of the lanthanides (computed, from a machine-learned potential, ±0.2 eV)

- Ho: reaction 3 Ho2S3 + La2S3 -> 2 LaHo3S6, energy per formula unit of product -0.24 eV
- Er: reaction 3 Er2S3 + La2S3 -> 2 LaEr3S6, energy per formula unit of product -0.32 eV
- Tm: reaction 3 Tm2S3 + La2S3 -> 2 LaTm3S6, energy per formula unit of product -0.32 eV
- Lu: reaction 3 Lu2S3 + La2S3 -> 2 LaLu3S6, energy per formula unit of product -0.38 eV

---

Ternary sulfides from In2S3 and sulfides of the lanthanides (±5 kcal/mol)

element,reaction,reaction energy per formula unit formed (kcal/mol)
La,3 La2S3 + In2S3 → 2 La3InS6,-5
Nd,3 Nd2S3 + In2S3 → 2 Nd3InS6,-3
Sm,3 Sm2S3 + In2S3 → 2 Sm3InS6,-3
Gd,3 Gd2S3 + In2S3 → 2 Gd3InS6,-2
Tb,3 Tb2S3 + In2S3 → 2 Tb3InS6,-2
Dy,3 Dy2S3 + In2S3 → 2 Dy3InS6,-3
Ho,3 Ho2S3 + In2S3 → 2 Ho3InS6,-2
Tm,3 Tm2S3 + In2S3 → 2 Tm3InS6,1
Lu,3 Lu2S3 + In2S3 → 2 Lu3InS6,3

---

Ternary sulfides from MgS and sulfides of group 14 (±15 kJ/mol)

element,reaction,energy per formula unit of product (kJ/mol)
Si,SiS2 + 2 MgS -> Mg2SiS4,−34
Ge,GeS2 + 2 MgS -> Mg2GeS4,−28
Sn,SnS2 + 2 MgS -> Mg2SnS4,4

---

Relaxed crystal structures (±3 kJ/mol per atom)

ZnS
Space group P1 (No. 1), 100 atoms in the conventional cell
Cell: a = 12.197 Å, b = 12.906 Å, c = 14.066 Å, α = 87.06 °, β = 83.31 °, γ = 80.08 °
Zn: neighbours 2 to 4 S at 2.22–2.82 Å, 0 to 2 Zn at 2.40–2.48 Å
S: neighbours 2 to 5 Zn at 2.22–2.82 Å, 0 to 2 S at 2.09–2.11 Å
Volume 43.3 Å³ per formula unit, formation energy -117 kJ/mol

---

ZnS
Space group P1 (No. 1), 100 atoms in the conventional cell
Cell: a = 12.376 Å, b = 13.091 Å, c = 13.244 Å, α = 84.64 °, β = 84.29 °, γ = 84.71 °
Zn: neighbours 2 to 4 S at 2.20–2.83 Å, 0 to 2 Zn at 2.40–2.48 Å
S: neighbours 1 to 5 Zn at 2.20–2.83 Å, 0 to 1 S at 2.10–2.13 Å
Volume 42.4 Å³ per formula unit, formation energy -114 kJ/mol

---

ZnS
Space group P1 (No. 1), 100 atoms in the conventional cell
Cell: a = 12.589 Å, b = 13.051 Å, c = 13.611 Å, α = 103.49 °, β = 91.65 °, γ = 94.56 °
Zn: neighbours 1 to 4 S at 2.21–2.80 Å, 0 to 3 Zn at 2.36–2.49 Å
S: neighbours 0 to 2 S at 2.06–2.12 Å, 1 to 4 Zn at 2.21–2.80 Å
Volume 43.3 Å³ per formula unit, formation energy -100 kJ/mol

---

Zr3S4
Space group P1 (No. 1), 56 atoms in the conventional cell
Cell: a = 7.252 Å, b = 7.282 Å, c = 24.025 Å, α = 98.56 °, β = 90.08 °, γ = 119.83 °
Zr ×1; neighbours 6 S at 2.50–2.62 Å
Zr ×1; neighbours 6 S at 2.49–2.63 Å
Zr ×1; neighbours 6 S at 2.49–2.68 Å
Zr ×1; neighbours 6 S at 2.58–2.72 Å
Zr ×1; neighbours 6 S at 2.59–2.70 Å
Zr ×1; neighbours 6 S at 2.49–2.66 Å
Zr ×1; neighbours 6 S at 2.50–2.68 Å
Zr ×1; neighbours 6 S at 2.47–2.65 Å
Zr ×1; neighbours 6 S at 2.48–2.68 Å
Zr ×1; neighbours 6 S at 2.47–2.70 Å
Zr ×1; neighbours 6 S at 2.48–2.66 Å
Zr ×1; neighbours 6 S at 2.47–2.69 Å
Zr ×1; neighbours 6 S at 2.46–2.69 Å
Zr ×1; neighbours 6 S at 2.53–2.78 Å
Zr ×1; neighbours 6 S at 2.61–2.72 Å
Zr ×1; neighbours 6 S at 2.46–2.68 Å
Zr ×1; neighbours 6 S at 2.59–2.72 Å
Zr ×1; neighbours 6 S at 2.61–2.72 Å
Zr ×1; neighbours 6 S at 2.47–2.68 Å
Zr ×1; neighbours 6 S at 2.46–2.69 Å
Zr ×1; neighbours 6 S at 2.57–2.73 Å
Zr ×1; neighbours 6 S at 2.48–2.70 Å
Zr ×1; neighbours 6 S at 2.47–2.69 Å
Zr ×1; neighbours 6 S at 2.46–2.73 Å
S ×1; neighbours 4 Zr at 2.52–2.63 Å
S ×1; neighbours 5 Zr at 2.48–2.62 Å
S ×1; neighbours 5 Zr at 2.49–2.60 Å
S ×1; neighbours 4 Zr at 2.53–2.64 Å
S ×1; neighbours 4 Zr at 2.55–2.63 Å
S ×1; neighbours 4 Zr at 2.59–2.65 Å
S ×1; neighbours 5 Zr at 2.61–2.66 Å
S ×1; neighbours 4 Zr at 2.52–2.62 Å
S ×1; neighbours 5 Zr at 2.60–2.70 Å
S ×1; neighbours 5 Zr at 2.46–2.62 Å
S ×1; neighbours 5 Zr at 2.64–2.72 Å
S ×1; neighbours 5 Zr at 2.50–2.61 Å
S ×1; neighbours 4 Zr at 2.49–2.61 Å
S ×1; neighbours 4 Zr at 2.51–2.64 Å
S ×1; neighbours 4 Zr at 2.51–2.61 Å
S ×1; neighbours 5 Zr at 2.66–2.78 Å
S ×1; neighbours 5 Zr at 2.64–2.72 Å
S ×1; neighbours 4 Zr at 2.49–2.61 Å
S ×1; neighbours 5 Zr at 2.46–2.62 Å
S ×1; neighbours 5 Zr at 2.58–2.72 Å
S ×1; neighbours 4 Zr at 2.52–2.62 Å
S ×1; neighbours 4 Zr at 2.51–2.61 Å
S ×1; neighbours 4 Zr at 2.51–2.61 Å
S ×1; neighbours 5 Zr at 2.59–2.72 Å
S ×1; neighbours 4 Zr at 2.51–2.62 Å
S ×1; neighbours 5 Zr at 2.61–2.64 Å
S ×1; neighbours 5 Zr at 2.46–2.60 Å
S ×1; neighbours 5 Zr at 2.69–2.73 Å
S ×1; neighbours 4 Zr at 2.52–2.61 Å
S ×1; neighbours 4 Zr at 2.55–2.63 Å
S ×1; neighbours 5 Zr at 2.53–2.60 Å
S ×1; neighbours 4 Zr at 2.53–2.62 Å
Volume 135.5 Å³ per formula unit, formation energy -1230 kJ/mol

---

Zr64S127
Space group P3m1 (No. 156), 191 atoms in the conventional cell
Cell: a = 14.598 Å, c = 23.221 Å
Zr ×3; neighbours 5 S at 2.37–2.54 Å
Zr ×3; neighbours 6 S at 2.55 Å
Zr ×3; neighbours 6 S at 2.56 Å
Zr ×3; neighbours 6 S at 2.55 Å
Zr ×6; neighbours 6 S at 2.53–2.63 Å
Zr ×6; neighbours 6 S at 2.55 Å
Zr ×6; neighbours 6 S at 2.56 Å
Zr ×6; neighbours 6 S at 2.55 Å
Zr ×3; neighbours 6 S at 2.55–2.58 Å
Zr ×3; neighbours 6 S at 2.55 Å
Zr ×3; neighbours 6 S at 2.56 Å
Zr ×3; neighbours 6 S at 2.55 Å
Zr ×1; neighbours 6 S at 2.55 Å
Zr ×1; neighbours 6 S at 2.55 Å
Zr ×1; neighbours 6 S at 2.56 Å
Zr ×1; neighbours 6 S at 2.55 Å
Zr ×3; neighbours 6 S at 2.55–2.58 Å
Zr ×3; neighbours 6 S at 2.56 Å
Zr ×3; neighbours 6 S at 2.56 Å
Zr ×3; neighbours 6 S at 2.56 Å
S ×3; neighbours 3 Zr at 2.37–2.63 Å
S ×3; neighbours 3 Zr at 2.55 Å
S ×3; neighbours 3 Zr at 2.56 Å
S ×3; neighbours 3 Zr at 2.56 Å
S ×3; neighbours 3 Zr at 2.53–2.56 Å
S ×3; neighbours 3 Zr at 2.55 Å
S ×3; neighbours 3 Zr at 2.56 Å
S ×3; neighbours 3 Zr at 2.55 Å
S ×3; neighbours 3 Zr at 2.54–2.58 Å
S ×3; neighbours 3 Zr at 2.55 Å
S ×3; neighbours 3 Zr at 2.56 Å
S ×3; neighbours 3 Zr at 2.56 Å
S ×6; neighbours 3 Zr at 2.56 Å
S ×6; neighbours 3 Zr at 2.55 Å
S ×6; neighbours 3 Zr at 2.56 Å
S ×6; neighbours 3 Zr at 2.55 Å
S ×1; neighbours 3 Zr at 2.55 Å
S ×1; neighbours 3 Zr at 2.56 Å
S ×1; neighbours 3 Zr at 2.56 Å
S ×1; neighbours 3 Zr at 2.56 Å
S ×6; neighbours 3 Zr at 2.56 Å
S ×6; neighbours 3 Zr at 2.56 Å
S ×6; neighbours 3 Zr at 2.55 Å
S ×6; neighbours 3 Zr at 2.51–2.59 Å
S ×3; neighbours 3 Zr at 2.55 Å
S ×3; neighbours 3 Zr at 2.56 Å
S ×3; neighbours 3 Zr at 2.55 Å
S ×3; neighbours 3 Zr at 2.55 Å
S ×3; neighbours 3 Zr at 2.56 Å
S ×3; neighbours 3 Zr at 2.56 Å
S ×3; neighbours 3 Zr at 2.55 Å
S ×3; neighbours 3 Zr at 2.55 Å
S ×3; neighbours 3 Zr at 2.56 Å
S ×3; neighbours 3 Zr at 2.56 Å
S ×3; neighbours 3 Zr at 2.56 Å
S ×3; neighbours 3 Zr at 2.53–2.58 Å
S ×1; neighbours 3 Zr at 2.56 Å
S ×1; neighbours 3 Zr at 2.56 Å
S ×1; neighbours 3 Zr at 2.56 Å
Volume 4285.4 Å³ per formula unit, formation energy -31929 kJ/mol

---

Zr23S32
Space group P1 (No. 1), 55 atoms in the conventional cell
Cell: a = 7.224 Å, b = 7.265 Å, c = 20.549 Å, α = 89.83 °, β = 90.00 °, γ = 89.88 °
Zr ×1; neighbours 6 S at 2.47–2.70 Å
Zr ×1; neighbours 6 S at 2.46–2.69 Å
Zr ×1; neighbours 6 S at 2.53–2.62 Å
Zr ×1; neighbours 6 S at 2.57–2.72 Å
Zr ×1; neighbours 6 S at 2.55–2.66 Å
Zr ×1; neighbours 6 S at 2.47–2.69 Å
Zr ×1; neighbours 6 S at 2.51–2.65 Å
Zr ×1; neighbours 6 S at 2.49–2.65 Å
Zr ×1; neighbours 6 S at 2.53–2.62 Å
Zr ×1; neighbours 6 S at 2.50–2.71 Å
Zr ×1; neighbours 6 S at 2.53–2.72 Å
Zr ×1; neighbours 6 S at 2.47–2.66 Å
Zr ×1; neighbours 6 S at 2.52–2.60 Å
Zr ×1; neighbours 6 S at 2.52–2.62 Å
Zr ×1; neighbours 6 S at 2.53–2.63 Å
Zr ×1; neighbours 6 S at 2.53–2.68 Å
Zr ×1; neighbours 6 S at 2.48–2.67 Å
Zr ×1; neighbours 6 S at 2.47–2.65 Å
Zr ×1; neighbours 6 S at 2.48–2.65 Å
Zr ×1; neighbours 6 S at 2.47–2.67 Å
Zr ×1; neighbours 6 S at 2.49–2.67 Å
Zr ×1; neighbours 6 S at 2.43–2.67 Å
Zr ×1; neighbours 6 S at 2.46–2.69 Å
S ×1; neighbours 3 Zr at 2.43–2.55 Å
S ×1; neighbours 5 Zr at 2.61–2.72 Å
S ×1; neighbours 4 Zr at 2.54–2.63 Å
S ×1; neighbours 4 Zr at 2.51–2.62 Å
S ×1; neighbours 5 Zr at 2.46–2.61 Å
S ×1; neighbours 4 Zr at 2.55–2.64 Å
S ×1; neighbours 4 Zr at 2.50–2.63 Å
S ×1; neighbours 4 Zr at 2.55–2.65 Å
S ×1; neighbours 5 Zr at 2.53–2.61 Å
S ×1; neighbours 5 Zr at 2.65–2.72 Å
S ×1; neighbours 4 Zr at 2.54–2.64 Å
S ×1; neighbours 4 Zr at 2.49–2.60 Å
S ×1; neighbours 4 Zr at 2.51–2.57 Å
S ×1; neighbours 5 Zr at 2.54–2.67 Å
S ×1; neighbours 5 Zr at 2.53–2.65 Å
S ×1; neighbours 6 Zr at 2.60–2.67 Å
S ×1; neighbours 4 Zr at 2.55–2.60 Å
S ×1; neighbours 4 Zr at 2.55–2.61 Å
S ×1; neighbours 3 Zr at 2.53–2.58 Å
S ×1; neighbours 5 Zr at 2.46–2.60 Å
S ×1; neighbours 4 Zr at 2.51–2.62 Å
S ×1; neighbours 4 Zr at 2.58–2.63 Å
S ×1; neighbours 5 Zr at 2.47–2.66 Å
S ×1; neighbours 3 Zr at 2.51–2.57 Å
S ×1; neighbours 5 Zr at 2.56–2.67 Å
S ×1; neighbours 5 Zr at 2.56–2.65 Å
S ×1; neighbours 4 Zr at 2.59–2.71 Å
S ×1; neighbours 5 Zr at 2.47–2.62 Å
S ×1; neighbours 3 Zr at 2.50–2.60 Å
S ×1; neighbours 4 Zr at 2.53–2.62 Å
S ×1; neighbours 4 Zr at 2.60–2.68 Å
S ×1; neighbours 5 Zr at 2.59–2.69 Å
Volume 1078.5 Å³ per formula unit, formation energy -9499 kJ/mol

---

Ternary sulfides from ZnS and sulfides of group 13 (±4 kcal/mol)

Al: reaction Al2S3 + ZnS ⟶ ZnAl2S4; reaction energy per formula unit formed -7 kcal/mol; change in volume -4.7 %. Ga: reaction Ga2S3 + ZnS ⟶ ZnGa2S4; reaction energy per formula unit formed -5 kcal/mol; change in volume -0.8 %. In: reaction In2S3 + ZnS ⟶ ZnIn2S4; reaction energy per formula unit formed -1 kcal/mol; change in volume -5.0 %.

---

Ternary sulfides from SnS2 and sulfides of the alkaline earth metals

element,reaction,energy per formula unit of product (kcal/mol)
Mg,2 MgS + SnS2 ⟶ Mg2SnS4,1
Ca,2 CaS + SnS2 ⟶ Ca2SnS4,0
Sr,2 SrS + SnS2 ⟶ Sr2SnS4,-2
Ba,2 BaS + SnS2 ⟶ Ba2SnS4,-15